# Relaxed crystal structures (computed, from a machine-learned potential, ±1.5 kcal/mol per atom)

### CoNiSb6
Space group C2/m (No. 12), 32 atoms in the conventional cell
Cell: a = 12.792 Å, b = 9.066 Å, c = 9.063 Å, β = 134.88 °
Co ×4 at 0.7500 0.2500 0.0000; neighbours 6 Sb at 2.52 Å
Ni ×4 at 0.7500 0.7500 0.5000; neighbours 6 Sb at 2.55 Å
Sb ×4 at 0.8335 0.5000 0.9918; neighbours 2 Co at 2.53 Å, 2 Sb at 2.87–2.97 Å
Sb ×4 at 0.3387 0.0000 0.6807; neighbours 2 Ni at 2.55 Å, 2 Sb at 2.87–2.97 Å
Sb ×8 at 0.4982 0.6582 0.1621; neighbours 1 Co at 2.52 Å, 1 Ni at 2.55 Å, 2 Sb at 2.87–2.97 Å
Sb ×8 at 0.8418 0.6640 0.3395; neighbours 1 Co at 2.52 Å, 1 Ni at 2.55 Å, 2 Sb at 2.87–2.97 Å
Volume 186.2 Å³ per formula unit, formation energy -36 kcal/mol

### U2Rh2Sn
Space group P4/mbm (No. 127), 10 atoms in the conventional cell
Cell: a = 7.482 Å, c = 3.653 Å
U ×4 at 0.3282 0.1718 0.5000; neighbours 6 Rh at 2.75–2.94 Å, 4 Sn at 3.32 Å, 7 U at 3.64–3.92 Å
Sn ×2 at 0.0000 0.0000 0.0000; neighbours 4 Rh at 2.92 Å, 8 U at 3.32 Å
Rh ×4 at 0.6341 0.1341 0.0000; neighbours 6 U at 2.75–2.94 Å, 1 Rh at 2.84 Å, 2 Sn at 2.92 Å
Volume 102.2 Å³ per formula unit, formation energy -73 kcal/mol

### YW2Rh
Space group Fm-3m (No. 225), 16 atoms in the conventional cell
Cell: a = 6.472 Å
Y ×4 at 0.5000 0.5000 0.0000; neighbours 8 W at 2.80 Å, 6 Rh at 3.24 Å, 12 Y at 4.58 Å
Rh ×4 at 0.0000 0.0000 0.5000; neighbours 8 W at 2.80 Å, 6 Y at 3.24 Å
W ×8 at 0.7500 0.7500 0.2500; neighbours 4 Rh at 2.80 Å, 4 Y at 2.80 Å, 6 W at 3.24 Å
Volume 67.8 Å³ per formula unit, formation energy 63 kcal/mol

### KBaSbSe3
Space group P2_1/c (No. 14), 24 atoms in the conventional cell
Cell: a = 9.338 Å, b = 9.189 Å, c = 9.294 Å, β = 108.47 °
K ×4 at 0.4154 0.0931 0.2940; neighbours 7 Se at 3.29–3.75 Å
Ba ×4 at 0.0838 0.7131 0.0371; neighbours 8 Se at 3.27–3.55 Å
Sb ×4 at 0.2488 0.4537 0.3763; neighbours 3 Se at 2.54–2.60 Å
Se ×4 at 0.6409 0.2095 0.0970; neighbours 1 Sb at 2.55 Å, 2 Ba at 3.27–3.55 Å, 3 K at 3.37–3.75 Å
Se ×4 at 0.0374 0.0167 0.2229; neighbours 1 Sb at 2.60 Å, 4 Ba at 3.33–3.52 Å, 1 K at 3.45 Å
Se ×4 at 0.2713 0.3958 0.1175; neighbours 1 Sb at 2.54 Å, 3 K at 3.29–3.66 Å, 2 Ba at 3.32–3.36 Å
Volume 189.1 Å³ per formula unit, formation energy -185 kcal/mol

### Na3ZnLaP2SO12
Space group Cc (No. 9), 80 atoms in the conventional cell
Cell: a = 15.911 Å, b = 9.151 Å, c = 8.499 Å, β = 118.70 °
Na ×4 at 0.8111 0.5824 0.1410; neighbours 8 O at 2.32–2.93 Å
Na ×4 at 0.2072 0.6053 0.2720; neighbours 6 O at 2.17–2.57 Å
Na ×4 at 0.8014 0.7584 0.5163; neighbours 6 O at 2.30–2.72 Å
La ×4 at 0.0711 0.2683 0.0284; neighbours 8 O at 2.27–3.03 Å
Zn ×4 at 0.9266 0.8250 0.9507; neighbours 4 O at 1.93–2.01 Å
P ×4 at 0.0046 0.4304 0.3446; neighbours 4 O at 1.52–1.56 Å
P ×4 at 0.8357 0.8938 0.2212; neighbours 4 O at 1.52–1.54 Å
S ×4 at 0.1497 0.9186 0.2019; neighbours 4 O at 1.45–1.49 Å
O ×4 at 0.9757 0.5805 0.2524; neighbours 1 P at 1.54 Å, 1 Na at 2.32 Å, 1 La at 2.51 Å
O ×4 at 0.0470 0.9445 0.0699; neighbours 1 S at 1.49 Å, 1 Zn at 2.01 Å, 1 La at 3.03 Å
O ×4 at 0.8413 0.8357 0.0562; neighbours 1 P at 1.54 Å, 1 Zn at 1.96 Å, 2 Na at 2.39–2.54 Å
O ×4 at 0.0759 0.5356 0.0393; neighbours 1 P at 1.52 Å, 1 Na at 2.17 Å, 1 La at 2.45 Å
O ×4 at 0.9101 0.1789 0.8936; neighbours 1 P at 1.52 Å, 1 La at 2.39 Å, 2 Na at 2.48–2.93 Å
O ×4 at 0.1557 0.1560 0.8617; neighbours 1 S at 1.48 Å, 2 Na at 2.56 Å, 1 La at 2.59 Å
O ×4 at 0.9117 0.6428 0.8246; neighbours 1 P at 1.56 Å, 1 Zn at 1.93 Å, 2 Na at 2.58–2.62 Å
O ×4 at 0.8463 0.9391 0.7303; neighbours 1 P at 1.54 Å, 1 Zn at 1.98 Å, 2 Na at 2.30–2.44 Å
O ×4 at 0.1976 0.1686 0.6262; neighbours 1 S at 1.45 Å, 3 Na at 2.38–2.89 Å
O ×4 at 0.0488 0.3256 0.2654; neighbours 1 P at 1.52 Å, 1 La at 2.27 Å
O ×4 at 0.1948 0.0647 0.2529; neighbours 1 S at 1.48 Å, 2 Na at 2.46–2.72 Å, 1 La at 2.72 Å
O ×4 at 0.2376 0.3535 0.2014; neighbours 1 P at 1.53 Å, 1 La at 2.46 Å, 3 Na at 2.49–2.89 Å
Volume 271.4 Å³ per formula unit, formation energy -1156 kcal/mol

### Zr2S2O
Space group P4/mmm (No. 123), 5 atoms in the conventional cell
Cell: a = 3.224 Å, c = 10.717 Å
Zr ×2 at 0.5000 0.5000 0.1801; neighbours 1 O at 1.93 Å, 1 S at 2.46 Å
S ×2 at 0.5000 0.5000 0.5901; neighbours 1 S at 1.93 Å, 1 Zr at 2.46 Å
O ×1 at 0.5000 0.5000 0.0000; neighbours 2 Zr at 1.93 Å
Volume 111.4 Å³ per formula unit, formation energy -57 kcal/mol